## Relaxed crystal structures (computed, from a machine-learned potential, ±0.05 eV/atom)

### Ba2CuOsO6
Space group I4/mmm (No. 139), 20 atoms in the conventional cell
Cell: a = 5.539 Å, c = 8.498 Å
Ba ×4 at 0.0000 0.5000 0.7500; neighbours 12 O at 2.78–2.89 Å
Cu ×2 at 0.5000 0.5000 0.5000; neighbours 6 O at 1.99–2.34 Å
Os ×2 at 0.0000 0.0000 0.5000; neighbours 6 O at 1.91–1.93 Å
O ×4 at 0.5000 0.5000 0.7758; neighbours 1 Os at 1.91 Å, 1 Cu at 2.34 Å, 4 Ba at 2.78 Å
O ×8 at 0.7464 0.7464 0.0000; neighbours 1 Os at 1.93 Å, 1 Cu at 1.99 Å, 4 Ba at 2.89 Å
Volume 130.4 Å³ per formula unit, formation energy -1.939 eV/atom

### Li2VSi2O7
Space group P-1 (No. 2), 24 atoms in the conventional cell
Cell: a = 5.099 Å, b = 5.939 Å, c = 8.548 Å, α = 71.59 °, β = 86.03 °, γ = 85.19 °
Li ×2 at 0.3030 0.9360 0.1508; neighbours 4 O at 1.95–2.08 Å
Li ×2 at 0.1905 0.8174 0.5179; neighbours 5 O at 2.00–2.40 Å
V ×2 at 0.7594 0.5750 0.7239; neighbours 6 O at 1.79–2.07 Å
Si ×2 at 0.6959 0.7311 0.3475; neighbours 4 O at 1.62–1.66 Å
Si ×2 at 0.2080 0.7869 0.8754; neighbours 4 O at 1.59–1.65 Å
O ×2 at 0.6101 0.3314 0.6377; neighbours 1 Si at 1.62 Å, 2 Li at 2.00–2.04 Å, 1 V at 2.04 Å
O ×2 at 0.0864 0.4790 0.6631; neighbours 1 Si at 1.62 Å, 1 V at 1.81 Å, 1 Li at 2.09 Å
O ×2 at 0.7656 0.3241 0.9308; neighbours 1 Si at 1.59 Å, 1 V at 1.92 Å, 1 Li at 1.95 Å
O ×2 at 0.7095 0.9371 0.1636; neighbours 2 Si at 1.65 Å, 1 Li at 2.08 Å
O ×2 at 0.7714 0.8296 0.4940; neighbours 1 Si at 1.62 Å, 1 V at 2.07 Å, 2 Li at 2.09–2.15 Å
O ×2 at 0.4320 0.6841 0.7652; neighbours 1 Si at 1.63 Å, 1 V at 1.79 Å, 1 Li at 2.40 Å
O ×2 at 0.9182 0.8040 0.8071; neighbours 1 Si at 1.61 Å, 1 Li at 1.95 Å, 1 V at 1.97 Å
Volume 122.2 Å³ per formula unit, formation energy -2.783 eV/atom

### La2RuHg
Space group Amm2 (No. 38), 8 atoms in the conventional cell
Cell: a = 4.144 Å, b = 4.585 Å, c = 11.107 Å
La ×2 at 0.0000 0.5000 0.6186; neighbours 4 Ru at 3.10 Å, 3 Hg at 3.23–3.28 Å, 10 La at 3.81–4.58 Å
La ×2 at 0.5000 0.0000 0.4177; neighbours 3 Ru at 2.47–3.84 Å, 4 Hg at 3.26 Å, 10 La at 3.81–4.58 Å
Hg ×2 at 0.0000 0.5000 0.3237; neighbours 2 Ru at 2.91 Å, 7 La at 3.23–3.28 Å
Ru ×2 at 0.5000 0.0000 0.6401; neighbours 7 La at 2.47–3.84 Å, 2 Hg at 2.91 Å
Volume 105.5 Å³ per formula unit, formation energy -0.302 eV/atom

### Ba2LaNb5O15
Space group P4/mbm (No. 127), 46 atoms in the conventional cell
Cell: a = 12.521 Å, c = 3.968 Å
Ba ×4 at 0.1670 0.6670 0.0000; neighbours 15 O at 2.77–3.49 Å
La ×2 at 0.0000 0.0000 0.0000; neighbours 12 O at 2.70 Å
Nb ×8 at 0.0783 0.2123 0.5000; neighbours 6 O at 1.94–2.03 Å
Nb ×2 at 0.0000 0.5000 0.5000; neighbours 6 O at 1.98 Å
O ×8 at 0.0782 0.2005 0.0000; neighbours 2 Nb at 1.99 Å, 1 La at 2.70 Å, 2 Ba at 3.22–3.49 Å
O ×8 at 0.1321 0.0629 0.5000; neighbours 2 Nb at 1.99–2.03 Å, 2 La at 2.70 Å, 2 Ba at 3.46 Å
O ×4 at 0.2764 0.7764 0.5000; neighbours 2 Nb at 1.99 Å, 2 Ba at 2.77 Å
O ×8 at 0.3411 0.0076 0.5000; neighbours 2 Nb at 1.94–1.99 Å, 2 Ba at 2.82 Å
O ×2 at 0.0000 0.5000 0.0000; neighbours 2 Nb at 1.98 Å, 2 Ba at 2.96 Å
Volume 311.0 Å³ per formula unit, formation energy -3.141 eV/atom

### SiO2
Space group P1 (No. 1), 24 atoms in the conventional cell
Cell: a = 5.383 Å, b = 5.410 Å, c = 11.554 Å, α = 102.53 °, β = 102.26 °, γ = 90.31 °
Si ×1 at 0.1076 0.9797 0.6246; neighbours 4 O at 1.59–1.63 Å
Si ×1 at 0.1255 0.3390 0.8786; neighbours 4 O at 1.60–1.63 Å
Si ×1 at 0.4267 0.2711 0.1196; neighbours 4 O at 1.61–1.63 Å
Si ×1 at 0.3295 0.4077 0.3786; neighbours 4 O at 1.61–1.63 Å
Si ×1 at 0.6221 0.5899 0.8744; neighbours 4 O at 1.59–1.64 Å
Si ×1 at 0.6128 0.7102 0.6200; neighbours 4 O at 1.60–1.63 Å
Si ×1 at 0.6992 0.7808 0.1206; neighbours 4 O at 1.59–1.64 Å
Si ×1 at 0.0709 0.9057 0.3780; neighbours 4 O at 1.59–1.64 Å
O ×1 at 0.9151 0.7804 0.6517; neighbours 2 Si at 1.61 Å
O ×1 at 0.7700 0.8036 0.9924; neighbours 2 Si at 1.64 Å
O ×1 at 0.5652 0.6240 0.7380; neighbours 2 Si at 1.59 Å
O ×1 at 0.9146 0.8724 0.2414; neighbours 2 Si at 1.59 Å
O ×1 at 0.3951 0.9163 0.6070; neighbours 2 Si at 1.63 Å
O ×1 at 0.9570 0.0383 0.4957; neighbours 2 Si at 1.63 Å
O ×1 at 0.1517 0.1996 0.7447; neighbours 2 Si at 1.59 Å
O ×1 at 0.8250 0.3694 0.8721; neighbours 2 Si at 1.61 Å
O ×1 at 0.1199 0.6195 0.3989; neighbours 2 Si at 1.63 Å
O ×1 at 0.2147 0.2116 0.9938; neighbours 2 Si at 1.61 Å
O ×1 at 0.2910 0.1150 0.3834; neighbours 2 Si at 1.61 Å
O ×1 at 0.4934 0.9919 0.1403; neighbours 2 Si at 1.61 Å
O ×1 at 0.3394 0.5696 0.9037; neighbours 2 Si at 1.63 Å
O ×1 at 0.5683 0.5090 0.4911; neighbours 2 Si at 1.61 Å
O ×1 at 0.6362 0.4795 0.1089; neighbours 2 Si at 1.63 Å
O ×1 at 0.3489 0.4158 0.2427; neighbours 2 Si at 1.61 Å
Volume 40.1 Å³ per formula unit, formation energy -3.020 eV/atom

### TlPb
Space group R-3m (No. 166), 6 atoms in the conventional cell
Cell: a = 3.436 Å, c = 16.844 Å
Tl ×3 at 0.6667 0.3333 0.8333; neighbours 6 Tl at 3.44 Å, 6 Pb at 3.44 Å
Pb ×3 at 0.0000 0.0000 0.0000; neighbours 6 Pb at 3.44 Å, 6 Tl at 3.44 Å
Volume 57.4 Å³ per formula unit, formation energy -0.008 eV/atom

### SrSi2
Space group P4_332 (No. 212), 12 atoms in the conventional cell
Cell: a = 6.506 Å
Sr ×4 at 0.1250 0.8750 0.3750; neighbours 14 Si at 3.24–3.81 Å, 6 Sr at 3.98 Å
Si ×8 at 0.3272 0.3272 0.3272; neighbours 3 Si at 2.38 Å, 7 Sr at 3.24–3.81 Å
Volume 68.9 Å³ per formula unit, formation energy -0.389 eV/atom

### Nb3In
Space group Pm-3n (No. 223), 8 atoms in the conventional cell
Cell: a = 5.281 Å
Nb ×6 at 0.5000 0.2500 0.0000; neighbours 10 Nb at 2.64–3.23 Å, 4 In at 2.95 Å
In ×2 at 0.5000 0.5000 0.5000; neighbours 12 Nb at 2.95 Å
Volume 73.6 Å³ per formula unit, formation energy -0.060 eV/atom

## Relaxed crystal structure (±3 kJ/mol per atom)

WO3
Space group P2_1/c (No. 14), 32 atoms in the conventional cell
Cell: a = 7.554 Å, b = 7.315 Å, c = 7.708 Å, β = 91.23 °
W ×4 at 0.4690 0.2458 0.2169
W ×4 at 0.9724 0.2393 0.2838
O ×4 at 0.9888 0.2110 0.0062
O ×4 at 0.4880 0.2139 0.4936
O ×4 at 0.0353 0.9986 0.2891
O ×4 at 0.5367 0.4963 0.2858
O ×4 at 0.2598 0.7131 0.2460
O ×4 at 0.7603 0.7872 0.2542
Volume 53.2 Å³ per formula unit, formation energy -851 kJ/mol